Crystal structure (computed, from a machine-learned potential, ±0.05 eV/atom)

### MgZrH8P2O12
Space group P-1 (No. 2), 48 atoms in the conventional cell
Cell: a = 5.232 Å, b = 9.338 Å, c = 9.589 Å, α = 97.17 °, β = 92.14 °, γ = 90.58 °
Mg ×1 at 0.0000 0.0000 0.0000; neighbours 6 O at 2.03–2.09 Å
Mg ×1 at 0.5000 0.5000 0.0000; neighbours 6 O at 2.01–2.13 Å
Zr ×2 at 0.7446 0.2527 0.5089; neighbours 6 O at 2.04–2.10 Å
P ×2 at 0.7301 0.5481 0.3194; neighbours 4 O at 1.52–1.54 Å
P ×2 at 0.7741 0.9420 0.6778; neighbours 4 O at 1.52–1.54 Å
H ×2 at 0.5576 0.0910 0.1253; neighbours 1 O at 0.99 Å
H ×2 at 0.8046 0.1632 0.2001; neighbours 1 O at 0.97 Å
H ×2 at 0.8392 0.7430 0.0426; neighbours 1 O at 0.97 Å
H ×2 at 0.9444 0.8211 0.1864; neighbours 1 O at 0.97 Å
H ×2 at 0.9361 0.5563 0.8686; neighbours 1 O at 0.99 Å
H ×2 at 0.7185 0.6429 0.8024; neighbours 1 O at 0.96 Å
H ×2 at 0.6792 0.2405 0.9825; neighbours 1 O at 0.97 Å
H ×2 at 0.5922 0.2727 0.8299; neighbours 1 O at 0.97 Å
O ×2 at 0.6593 0.4082 0.3789; neighbours 1 P at 1.54 Å, 1 Zr at 2.07 Å
O ×2 at 0.7633 0.5156 0.1622; neighbours 1 P at 1.52 Å, 1 Mg at 2.03 Å
O ×2 at 0.5171 0.6590 0.3492; neighbours 1 P at 1.54 Å, 1 Zr at 2.07 Å
O ×2 at 0.9790 0.6130 0.3905; neighbours 1 P at 1.53 Å, 1 Zr at 2.04 Å
O ×2 at 0.9984 0.8414 0.6368; neighbours 1 P at 1.54 Å, 1 Zr at 2.10 Å
O ×2 at 0.7440 0.9499 0.8358; neighbours 1 P at 1.52 Å, 1 Mg at 2.03 Å
O ×2 at 0.5307 0.8802 0.5994; neighbours 1 P at 1.52 Å, 1 Zr at 2.06 Å
O ×2 at 0.8313 0.0942 0.6395; neighbours 1 P at 1.54 Å, 1 Zr at 2.10 Å
O ×2 at 0.7282 0.1299 0.1074; neighbours 2 H at 0.97 Å, 1 Mg at 2.09 Å
O ×2 at 0.8529 0.8362 0.1001; neighbours 2 H at 0.97 Å, 1 Mg at 2.06 Å
O ×2 at 0.7736 0.6066 0.8882; neighbours 2 H at 0.96–0.99 Å, 1 Mg at 2.13 Å
O ×2 at 0.6638 0.3151 0.9201; neighbours 2 H at 0.97 Å, 1 Mg at 2.01 Å
Volume 232.2 Å³ per formula unit, formation energy -2.108 eV/atom